Isostructural ErR, R = Zn, Cd and Hg, Pm-3m (No. 221) (calculated, machine-learned potential, ±0.05 eV/atom)

- ErZn: a 3.505 Å, R–Er distance 3.04 Å, formation energy from the elements -0.375 eV/atom
- ErCd: a 3.665 Å, R–Er distance 3.17 Å, formation energy from the elements -0.361 eV/atom
- ErHg: a 3.628 Å, R–Er distance 3.14 Å, formation energy from the elements -0.647 eV/atom

---

Isostructural RErHg2, R = Sm, Tb, Ho, Tm and Yb, Fm-3m (No. 225) (±1.2 kcal/mol per atom)

compound  a (Å)  R–Hg distance (Å)  formation energy (kcal/mol)
SmErHg2   7.359  3.19               -59
TbErHg2   7.304  3.16               -59
HoErHg2   7.269  3.15               -60
TmErHg2   7.248  3.14               -60
YbErHg2   7.319  3.17               -59